Crystal structures (computed, machine-learned potential, ±1.2 kcal/mol per atom)

In5Ge3N9
Space group Aea2 (No. 41), 136 atoms in the conventional cell
Cell: a = 14.703 Å, b = 11.162 Å, c = 10.697 Å
In ×8 at 0.8836 0.9982 0.5085; neighbours 5 N at 2.14–2.39 Å
In ×8 at 0.8713 0.2117 0.2693; neighbours 6 N at 2.19–2.76 Å
In ×8 at 0.1289 0.7784 0.7706; neighbours 6 N at 2.15–2.97 Å
In ×8 at 0.6507 0.0219 0.5034; neighbours 4 N at 2.08–2.20 Å
In ×4 at 0.0000 0.0000 0.2596; neighbours 6 N at 2.24–2.46 Å
In ×4 at 0.0000 0.0000 0.7913; neighbours 4 N at 2.14–2.25 Å
Ge ×8 at 0.0176 0.7286 0.5083; neighbours 4 N at 1.82–1.88 Å
Ge ×8 at 0.7629 0.2694 0.4997; neighbours 4 N at 1.81–1.87 Å
Ge ×8 at 0.7458 0.9442 0.7549; neighbours 4 N at 1.86–1.92 Å
N ×8 at 0.7677 0.1171 0.4410; neighbours 1 Ge at 1.81 Å, 4 In at 2.13–2.97 Å
N ×8 at 0.8723 0.3343 0.4489; neighbours 2 Ge at 1.85–1.88 Å, 2 In at 2.20–2.36 Å
N ×8 at 0.0124 0.8818 0.4471; neighbours 1 Ge at 1.83 Å, 4 In at 2.14–2.76 Å
N ×8 at 0.8083 0.8674 0.3973; neighbours 2 Ge at 1.87–1.92 Å, 2 In at 2.18–2.31 Å
N ×8 at 0.2460 0.2075 0.6707; neighbours 2 Ge at 1.86–1.92 Å, 2 In at 2.21–2.27 Å
N ×8 at 0.8557 0.0283 0.2008; neighbours 1 Ge at 1.86 Å, 3 In at 2.11–2.24 Å
N ×8 at 0.1406 0.9828 0.7094; neighbours 1 Ge at 1.92 Å, 3 In at 2.19–2.38 Å
N ×8 at 0.0066 0.7063 0.6789; neighbours 1 Ge at 1.85 Å, 3 In at 2.20–2.46 Å
N ×8 at 0.0555 0.3692 0.4157; neighbours 1 Ge at 1.82 Å, 3 In at 2.08–2.15 Å
Volume 219.5 Å³ per formula unit, formation energy 33 kcal/mol

InGeN2
Space group Pc (No. 7), 16 atoms in the conventional cell
Cell: a = 5.195 Å, b = 7.039 Å, c = 5.927 Å, β = 92.88 °
In ×2 at 0.9483 0.8609 0.6137; neighbours 4 N at 2.18–2.61 Å, 1 In at 2.84 Å
In ×2 at 0.5602 0.6294 0.4001; neighbours 4 N at 2.26–2.88 Å, 1 In at 2.84 Å
Ge ×2 at 0.0205 0.3753 0.5365; neighbours 4 N at 1.80–1.91 Å
Ge ×2 at 0.4812 0.1146 0.4693; neighbours 4 N at 1.85–1.89 Å
N ×2 at 0.3755 0.3611 0.5459; neighbours 2 Ge at 1.85–1.88 Å, 2 In at 2.26–2.31 Å
N ×2 at 0.8425 0.1416 0.4798; neighbours 2 Ge at 1.88–1.91 Å, 2 In at 2.19–2.26 Å
N ×2 at 0.3441 0.9541 0.6878; neighbours 2 Ge at 1.85–1.89 Å, 1 In at 2.18 Å
N ×2 at 0.9099 0.4844 0.2670; neighbours 2 Ge at 1.80–1.84 Å, 3 In at 2.26–2.88 Å
Volume 54.1 Å³ per formula unit, formation energy 10 kcal/mol

In7GeN6
Space group Pbcn (No. 60), 56 atoms in the conventional cell
Cell: a = 10.640 Å, b = 5.994 Å, c = 14.804 Å
In ×8 at 0.4934 0.3149 0.5537; neighbours 2 N at 2.18–2.20 Å, 1 In at 2.73 Å
In ×8 at 0.7293 0.1539 0.1402; neighbours 5 N at 2.14–2.91 Å
In ×8 at 0.7265 0.1110 0.4097; neighbours 2 N at 2.26–2.28 Å
In ×4 at 0.5000 0.8426 0.2500; neighbours 4 N at 2.20–2.22 Å
Ge ×4 at 0.5000 0.3412 0.2500; neighbours 4 N at 1.85–1.90 Å
N ×8 at 0.6275 0.1269 0.2729; neighbours 1 Ge at 1.90 Å, 3 In at 2.20–2.28 Å
N ×8 at 0.6616 0.8918 0.0550; neighbours 4 In at 2.14–2.26 Å
N ×8 at 0.9209 0.0499 0.1772; neighbours 1 Ge at 1.85 Å, 4 In at 2.20–2.91 Å
Volume 236.0 Å³ per formula unit, formation energy 104 kcal/mol